# Crystal structures (computed, machine-learned potential, ±1.2 kcal/mol per atom)

Pd4PtH26C22O16
Space group P-1 (No. 2), 69 atoms in the conventional cell
Cell: a = 9.135 Å, b = 9.548 Å, c = 10.536 Å, α = 95.17 °, β = 113.22 °, γ = 113.32 °
H ×2; neighbours 1 C at 1.09 Å
H ×2; neighbours 1 C at 1.09 Å
H ×2; neighbours 1 C at 1.09 Å
H ×2; neighbours 1 C at 1.08 Å
H ×2; neighbours 1 C at 1.09 Å
H ×2; neighbours 1 C at 1.09 Å
H ×2; neighbours 1 C at 1.09 Å
H ×2; neighbours 1 C at 1.09 Å
H ×2; neighbours 1 C at 1.09 Å
H ×2; neighbours 1 C at 1.09 Å
H ×2; neighbours 1 C at 1.09 Å
H ×2; neighbours 1 C at 1.09 Å
H ×2; neighbours 1 C at 1.09 Å
Pd ×2; neighbours 2 C at 1.97 Å, 2 O at 2.11 Å
Pd ×2; neighbours 2 C at 1.97 Å, 2 O at 2.10 Å
Pt ×1; neighbours 4 O at 1.98 Å
C ×2; neighbours 3 H at 1.09 Å, 1 C at 1.50 Å
C ×2; neighbours 1 O at 1.28 Å, 2 C at 1.40–1.50 Å
C ×2; neighbours 1 H at 1.08 Å, 2 C at 1.40 Å
C ×2; neighbours 1 O at 1.28 Å, 2 C at 1.40–1.50 Å
C ×2; neighbours 3 H at 1.09 Å, 1 C at 1.50 Å
C ×2; neighbours 2 O at 1.26 Å, 1 C at 1.50 Å
C ×2; neighbours 3 H at 1.09 Å, 1 C at 1.50 Å
C ×2; neighbours 2 O at 1.26 Å, 1 C at 1.50 Å
C ×2; neighbours 3 H at 1.09 Å, 1 C at 1.50 Å
C ×2; neighbours 1 O at 1.16 Å, 2 Pd at 1.97 Å
C ×2; neighbours 1 O at 1.15 Å, 2 Pd at 1.98 Å
O ×2; neighbours 1 C at 1.28 Å, 1 Pt at 1.98 Å
O ×2; neighbours 1 C at 1.28 Å, 1 Pt at 1.98 Å
O ×2; neighbours 1 C at 1.26 Å, 1 Pd at 2.11 Å
O ×2; neighbours 1 C at 1.27 Å, 1 Pd at 2.11 Å
O ×2; neighbours 1 C at 1.27 Å, 1 Pd at 2.10 Å
O ×2; neighbours 1 C at 1.26 Å, 1 Pd at 2.11 Å
O ×2; neighbours 1 C at 1.16 Å
O ×2; neighbours 1 C at 1.15 Å
Volume 741.8 Å³ per formula unit, formation energy -786 kcal/mol

CrP3O9
Space group P2_12_12_1 (No. 19), 52 atoms in the conventional cell
Cell: a = 8.244 Å, b = 8.346 Å, c = 8.848 Å
Cr ×4; neighbours 6 O at 1.93–2.02 Å
P ×4; neighbours 4 O at 1.48–1.60 Å
P ×4; neighbours 4 O at 1.48–1.61 Å
P ×4; neighbours 4 O at 1.48–1.59 Å
O ×4; neighbours 1 P at 1.49 Å, 1 Cr at 1.96 Å
O ×4; neighbours 2 P at 1.59 Å
O ×4; neighbours 1 P at 1.48 Å, 1 Cr at 1.99 Å
O ×4; neighbours 2 P at 1.59–1.61 Å
O ×4; neighbours 1 P at 1.49 Å, 1 Cr at 2.02 Å
O ×4; neighbours 1 P at 1.48 Å, 1 Cr at 1.99 Å
O ×4; neighbours 1 P at 1.48 Å, 1 Cr at 1.96 Å
O ×4; neighbours 1 P at 1.49 Å, 1 Cr at 1.93 Å
O ×4; neighbours 2 P at 1.58 Å
Volume 152.2 Å³ per formula unit, formation energy -727 kcal/mol